# Relaxed crystal structures (computed, from a machine-learned potential, ±0.07 eV per atom)

U3Al2Si3
Space group I4cm (No. 108), 32 atoms in the conventional cell
Cell: a = 7.602 Å, c = 10.893 Å
U ×4 at 0.5000 0.5000 0.2548; neighbours 6 Si at 2.71–2.92 Å, 4 Al at 3.09 Å, 8 U at 3.74–4.18 Å
U ×8 at 0.1579 0.3421 0.4759; neighbours 6 Si at 2.88–3.42 Å, 4 Al at 3.03–3.35 Å, 9 U at 3.40–4.18 Å
Al ×8 at 0.1389 0.3611 0.1687; neighbours 3 Si at 2.56–2.63 Å, 1 Al at 2.99 Å, 6 U at 3.03–3.35 Å
Si ×4 at 0.0000 0.0000 0.0059; neighbours 6 U at 2.71–2.88 Å
Si ×8 at 0.3507 0.1493 0.2894; neighbours 3 Al at 2.56–2.63 Å, 6 U at 2.90–3.42 Å
Volume 157.4 Å³ per formula unit, formation energy −3.35 eV per formula unit
Same arrangement of atoms: Tm3Ga2Ge3, U3Ga2Ge3, U3Ga2Si3, U3Al2Ge3

---

V12AlSi3
Space group Pmmm (No. 47), 16 atoms in the conventional cell
Cell: a = 4.729 Å, b = 4.734 Å, c = 9.471 Å
Al ×1 at 0.5000 0.0000 0.5000; neighbours 12 V at 2.66–2.69 Å
V ×2 at 0.0000 0.0000 0.6281; neighbours 10 V at 2.34–2.91 Å, 2 Si at 2.64 Å, 2 Al at 2.66 Å
V ×2 at 0.0000 0.0000 0.1250; neighbours 10 V at 2.34–2.90 Å, 4 Si at 2.64 Å
V ×4 at 0.5000 0.7478 0.2450; neighbours 10 V at 2.35–2.95 Å, 3 Si at 2.61–2.64 Å, 1 Al at 2.69 Å
V ×2 at 0.7573 0.5000 0.5000; neighbours 10 V at 2.30–2.95 Å, 2 Si at 2.64 Å, 2 Al at 2.66 Å
V ×2 at 0.7490 0.5000 0.0000; neighbours 10 V at 2.36–2.90 Å, 4 Si at 2.64 Å
Si ×1 at 0.5000 0.0000 0.0000; neighbours 12 V at 2.61–2.64 Å
Si ×2 at 0.0000 0.5000 0.2489; neighbours 12 V at 2.64 Å
Volume 212.0 Å³ per formula unit, formation energy −5.84 eV per formula unit

---

Y2AlSi2
Space group Immm (No. 71), 10 atoms in the conventional cell
Cell: a = 4.050 Å, b = 5.700 Å, c = 8.674 Å
Y ×4 at 0.0000 0.5000 0.2110; neighbours 6 Si at 2.98–3.00 Å, 4 Al at 3.22–3.39 Å, 7 Y at 3.56–4.05 Å
Al ×2 at 0.5000 0.5000 0.5000; neighbours 4 Si at 2.61 Å, 8 Y at 3.22–3.39 Å
Si ×4 at 0.5000 0.2896 0.0000; neighbours 1 Si at 2.40 Å, 2 Al at 2.61 Å, 6 Y at 2.98–3.00 Å
Volume 100.1 Å³ per formula unit, formation energy −3.96 eV per formula unit

---

YbAl2Si2
Space group P-3m1 (No. 164), 5 atoms in the conventional cell
Cell: a = 4.131 Å, c = 6.846 Å
Yb ×1 at 0.0000 0.0000 0.0000; neighbours 6 Si at 2.97 Å, 6 Al at 3.46 Å, 6 Yb at 4.13 Å
Al ×2 at 0.6667 0.3333 0.3654; neighbours 4 Si at 2.49–2.58 Å, 3 Al at 3.01 Å, 3 Yb at 3.46 Å
Si ×2 at 0.6667 0.3333 0.7416; neighbours 4 Al at 2.49–2.58 Å, 3 Yb at 2.97 Å
Volume 101.2 Å³ per formula unit, formation energy −1.78 eV per formula unit
Same arrangement of atoms: SrCd2As2, CaMg2As2, EuCd2Sb2, EuMn2Sb2


# Relaxed crystal structures (±0.05 eV per atom)

### Yb2AlSi2
Space group P4/mbm (No. 127), 10 atoms in the conventional cell
Cell: a = 6.758 Å, c = 4.297 Å
Yb ×4 at 0.3241 0.8241 0.5000
Al ×2 at 0.5000 0.5000 0.0000
Si ×4 at 0.6240 0.8760 0.0000
Volume 98.1 Å³ per formula unit, formation energy -2.80 eV per formula unit
Same arrangement of atoms: Dy2AlGe2, Ce2ScSi2

### Zr4Al11Si
Space group Pmmm (No. 47), 16 atoms in the conventional cell
Cell: a = 3.962 Å, b = 4.002 Å, c = 17.085 Å
Zr ×2 at 0.5000 0.0000 0.3796
Zr ×2 at 0.0000 0.5000 0.8858
Al ×2 at 0.5000 0.0000 0.1274
Al ×2 at 0.0000 0.5000 0.6248
Al ×2 at 0.0000 0.0000 0.2489
Al ×2 at 0.5000 0.5000 0.7508
Al ×1 at 0.0000 0.0000 0.5000
Al ×1 at 0.0000 0.0000 0.0000
Al ×1 at 0.5000 0.5000 0.5000
Si ×1 at 0.5000 0.5000 0.0000
Volume 270.9 Å³ per formula unit, formation energy -7.94 eV per formula unit

### Zr2AlSi
Space group Amm2 (No. 38), 8 atoms in the conventional cell
Cell: a = 3.828 Å, b = 3.801 Å, c = 10.151 Å
Zr ×2 at 0.5000 0.0000 0.1459
Zr ×2 at 0.0000 0.5000 0.3535
Al ×2 at 0.5000 0.0000 0.4221
Si ×2 at 0.0000 0.5000 0.0784
Volume 73.9 Å³ per formula unit, formation energy -3.10 eV per formula unit

### Sm2Al
Space group Pnma (No. 62), 12 atoms in the conventional cell
Cell: a = 6.610 Å, b = 5.205 Å, c = 9.384 Å
Sm ×4 at 0.7046 0.2500 0.9210
Sm ×4 at 0.5135 0.2500 0.2860
Al ×4 at 0.7224 0.2500 0.5942
Volume 80.7 Å³ per formula unit, formation energy -0.99 eV per formula unit

### SmAl4
Space group Imma (No. 74), 20 atoms in the conventional cell
Cell: a = 4.419 Å, b = 6.355 Å, c = 13.708 Å
Sm ×4 at 0.0000 0.2500 0.3856
Al ×4 at 0.5000 0.5000 0.5000
Al ×4 at 0.5000 0.7500 0.1126
Al ×8 at 0.0000 0.9622 0.1980
Volume 96.2 Å³ per formula unit, formation energy -1.96 eV per formula unit

### Sm3Al11
Space group Immm (No. 71), 28 atoms in the conventional cell
Cell: a = 4.313 Å, b = 10.028 Å, c = 12.698 Å
Sm ×2 at 0.5000 0.5000 0.5000
Sm ×4 at 0.5000 0.5000 0.8164
Al ×2 at 0.0000 0.5000 0.0000
Al ×4 at 0.5000 0.2908 0.0000
Al ×8 at 0.0000 0.6283 0.3374
Al ×8 at 0.0000 0.7254 0.1395
Volume 274.6 Å³ per formula unit, formation energy -5.75 eV per formula unit

### SmAl5
Space group P6_322 (No. 182), 24 atoms in the conventional cell
Cell: a = 5.442 Å, c = 17.607 Å
Sm ×4 at 0.6667 0.3333 0.1509
Al ×6 at 0.3661 0.0000 0.0000
Al ×4 at 0.6667 0.3333 0.8793
Al ×6 at 0.8350 0.6699 0.7500
Al ×4 at 0.0000 0.0000 0.3900
Volume 112.9 Å³ per formula unit, formation energy -1.71 eV per formula unit

### SmAl
Space group Pm-3m (No. 221), 2 atoms in the conventional cell
Cell: a = 3.629 Å
Sm ×1 at 0.0000 0.0000 0.0000
Al ×1 at 0.5000 0.5000 0.5000
Volume 47.8 Å³ per formula unit, formation energy -0.90 eV per formula unit
Same arrangement of atoms: TbHg, OsSi, ErIn, ScHg